## Crystal structures (computed, ±5 kJ/mol per atom)

### LaMoN3
Space group P2_1/m (No. 11), 10 atoms in the conventional cell
Cell: a = 5.785 Å, b = 3.899 Å, c = 7.820 Å, β = 108.69 °
La ×2 at 0.7566 0.7500 0.3061; neighbours 6 N at 2.45–2.52 Å
Mo ×2 at 0.8542 0.7500 0.8324; neighbours 5 N at 1.77–2.08 Å
N ×2 at 0.9579 0.7500 0.6335; neighbours 1 Mo at 1.84 Å, 3 La at 2.45–2.50 Å
N ×2 at 0.5314 0.7500 0.7701; neighbours 1 Mo at 1.77 Å, 2 La at 2.51 Å
N ×2 at 0.0273 0.7500 0.1096; neighbours 3 Mo at 2.07 Å, 1 La at 2.52 Å
Volume 83.6 Å³ per formula unit, formation energy -392 kJ/mol

### NiLa2MoO6
Space group C2/m (No. 12), 20 atoms in the conventional cell
Cell: a = 9.787 Å, b = 5.476 Å, c = 5.629 Å, β = 124.74 °
La ×4 at 0.2471 0.0000 0.2389; neighbours 12 O at 2.34–3.29 Å
Ni ×2 at 0.0000 0.5000 0.0000; neighbours 6 O at 2.03–2.08 Å
Mo ×2 at 0.0000 0.0000 0.5000; neighbours 6 O at 1.99–2.08 Å
O ×8 at 0.0537 0.2489 0.7984; neighbours 1 Mo at 1.99 Å, 1 Ni at 2.03 Å, 4 La at 2.49–3.17 Å
O ×4 at 0.2498 0.5000 0.3427; neighbours 1 Mo at 2.08 Å, 1 Ni at 2.08 Å, 4 La at 2.34–3.29 Å
Volume 123.9 Å³ per formula unit, formation energy -2647 kJ/mol

### LaMo5O8
Space group P2_1/c (No. 14), 56 atoms in the conventional cell
Cell: a = 7.576 Å, b = 9.024 Å, c = 9.878 Å, β = 109.16 °
La ×4 at 0.2400 0.4979 0.4616; neighbours 11 O at 2.44–3.24 Å
Mo ×4 at 0.1177 0.3834 0.8242; neighbours 5 O at 1.97–2.15 Å, 4 Mo at 2.64–2.78 Å
Mo ×4 at 0.6900 0.3696 0.2008; neighbours 5 O at 2.06–2.11 Å, 5 Mo at 2.62–2.76 Å
Mo ×4 at 0.3243 0.3723 0.1147; neighbours 5 O at 2.06–2.14 Å, 5 Mo at 2.62–2.79 Å
Mo ×4 at 0.8929 0.1151 0.5152; neighbours 5 O at 2.03–2.13 Å, 5 Mo at 2.64–2.80 Å
Mo ×4 at 0.4978 0.8784 0.5840; neighbours 4 O at 2.04–2.08 Å, 7 Mo at 2.67–2.80 Å
O ×4 at 0.1166 0.4951 0.1713; neighbours 4 Mo at 2.10–2.14 Å, 1 La at 2.71 Å
O ×4 at 0.8938 0.2645 0.6715; neighbours 3 Mo at 2.05–2.15 Å, 1 La at 2.55 Å
O ×4 at 0.1054 0.2525 0.4852; neighbours 3 Mo at 2.03–2.13 Å, 1 La at 2.48 Å
O ×4 at 0.5116 0.5017 0.2671; neighbours 3 Mo at 2.06–2.08 Å, 2 La at 2.72–3.24 Å
O ×4 at 0.2984 0.2567 0.2900; neighbours 3 Mo at 1.97–2.08 Å, 1 La at 2.88 Å
O ×4 at 0.7036 0.2571 0.3863; neighbours 3 Mo at 2.03–2.07 Å, 1 La at 2.63 Å
O ×4 at 0.1034 0.9941 0.1536; neighbours 2 Mo at 1.99–2.07 Å, 2 La at 2.44–2.47 Å
O ×4 at 0.5001 0.2807 0.5652; neighbours 3 Mo at 2.06–2.11 Å, 2 La at 2.73–2.88 Å
Volume 159.5 Å³ per formula unit, formation energy -2993 kJ/mol

### La2Mo2O9
Space group P1 (No. 1), 26 atoms in the conventional cell
Cell: a = 7.019 Å, b = 7.164 Å, c = 7.259 Å, α = 86.43 °, β = 89.46 °, γ = 88.55 °
La ×1 at 0.8665 0.6066 0.3357; neighbours 9 O at 2.38–2.81 Å
La ×1 at 0.6465 0.1842 0.6392; neighbours 9 O at 2.43–2.79 Å
La ×1 at 0.3552 0.3691 0.1658; neighbours 9 O at 2.45–3.39 Å
La ×1 at 0.1223 0.8425 0.9113; neighbours 10 O at 2.34–2.92 Å
Mo ×1 at 0.8219 0.1872 0.1068; neighbours 5 O at 1.77–1.93 Å
Mo ×1 at 0.6769 0.6897 0.8072; neighbours 4 O at 1.73–1.78 Å
Mo ×1 at 0.3372 0.8163 0.3547; neighbours 5 O at 1.78–2.11 Å
Mo ×1 at 0.1671 0.3066 0.6946; neighbours 5 O at 1.76–2.18 Å
O ×1 at 0.9563 0.3353 0.5556; neighbours 1 Mo at 1.80 Å, 2 La at 2.51 Å
O ×1 at 0.8480 0.9448 0.1681; neighbours 1 Mo at 1.77 Å, 2 La at 2.64–2.78 Å
O ×1 at 0.9585 0.1671 0.8760; neighbours 2 Mo at 1.93–2.18 Å, 2 La at 2.57–2.79 Å
O ×1 at 0.8166 0.8768 0.7127; neighbours 1 Mo at 1.78 Å, 2 La at 2.51–2.59 Å
O ×1 at 0.6714 0.2734 0.3024; neighbours 1 Mo at 1.89 Å, 3 La at 2.49–2.81 Å
O ×1 at 0.6542 0.5319 0.6327; neighbours 1 Mo at 1.76 Å, 2 La at 2.49–2.64 Å
O ×1 at 0.6101 0.2587 0.9601; neighbours 1 Mo at 1.88 Å, 2 La at 2.43–2.47 Å
O ×1 at 0.8252 0.5999 0.9880; neighbours 1 Mo at 1.76 Å, 2 La at 2.55–2.78 Å
O ×1 at 0.5002 0.9225 0.5005; neighbours 1 Mo at 1.78 Å, 1 La at 2.44 Å
O ×1 at 0.5165 0.6434 0.2799; neighbours 1 Mo at 1.84 Å, 2 La at 2.48–2.50 Å
O ×1 at 0.4597 0.7595 0.8990; neighbours 1 Mo at 1.73 Å, 2 La at 2.43–3.39 Å
O ×1 at 0.3345 0.3483 0.5096; neighbours 1 Mo at 1.79 Å, 2 La at 2.49–2.61 Å
O ×1 at 0.2873 0.0079 0.1899; neighbours 1 Mo at 1.79 Å, 2 La at 2.64–2.69 Å
O ×1 at 0.3035 0.1042 0.7817; neighbours 1 Mo at 1.80 Å, 2 La at 2.43–2.67 Å
O ×1 at 0.1654 0.6601 0.1873; neighbours 1 Mo at 2.11 Å, 3 La at 2.34–2.46 Å
O ×1 at 0.2014 0.4846 0.8467; neighbours 1 Mo at 1.76 Å, 2 La at 2.64–2.68 Å
O ×1 at 0.1482 0.7666 0.5207; neighbours 1 Mo at 1.81 Å, 2 La at 2.72–2.92 Å
O ×1 at 0.0125 0.3182 0.1915; neighbours 1 Mo at 1.79 Å, 2 La at 2.45–2.56 Å
Volume 182.1 Å³ per formula unit, formation energy -3528 kJ/mol

### La2Mo4O15
Space group P2_1/c (No. 14), 252 atoms in the conventional cell
Cell: a = 19.967 Å, b = 13.029 Å, c = 13.858 Å, β = 95.30 °
La: neighbours 9 to 10 O at 2.34–3.28 Å
Mo: neighbours 4 to 6 O at 1.71–2.56 Å
O: neighbours 1 to 3 Mo at 1.71–2.56 Å, 0 to 2 La at 2.34–3.28 Å
Volume 299.2 Å³ per formula unit, formation energy -5092 kJ/mol

### La5Mo32O54
Space group P2_1/c (No. 14), 182 atoms in the conventional cell
Cell: a = 10.144 Å, b = 9.103 Å, c = 22.879 Å, β = 105.08 °
La ×4 at 0.2643 0.9956 0.7936; neighbours 12 O at 2.46–3.22 Å
La ×4 at 0.9776 0.9965 0.0802; neighbours 11 O at 2.40–3.13 Å
La ×2 at 0.5000 0.0000 0.5000; neighbours 12 O at 2.58–2.75 Å
Mo ×4 at 0.1817 0.1212 0.2126; neighbours 5 O at 1.98–2.14 Å, 4 Mo at 2.69–2.75 Å
Mo ×4 at 0.6579 0.3790 0.5218; neighbours 5 O at 2.02–2.10 Å, 5 Mo at 2.68–2.75 Å
Mo ×4 at 0.3358 0.8779 0.3502; neighbours 5 O at 2.00–2.11 Å, 5 Mo at 2.55–2.77 Å
Mo ×4 at 0.5641 0.8783 0.3232; neighbours 6 O at 2.04–2.09 Å, 3 Mo at 2.55–2.63 Å
Mo ×4 at 0.0954 0.6217 0.7587; neighbours 5 O at 1.95–2.14 Å, 4 Mo at 2.68–2.77 Å
Mo ×4 at 0.9050 0.1141 0.3701; neighbours 5 O at 1.92–2.17 Å, 4 Mo at 2.67–2.81 Å
Mo ×4 at 0.1591 0.1321 0.5753; neighbours 5 O at 2.03–2.12 Å, 5 Mo at 2.60–2.77 Å
Mo ×4 at 0.9259 0.1160 0.6130; neighbours 5 O at 2.02–2.13 Å, 5 Mo at 2.67–2.79 Å
Mo ×4 at 0.8476 0.6269 0.0389; neighbours 5 O at 2.02–2.09 Å, 5 Mo at 2.60–2.81 Å
Mo ×4 at 0.5876 0.8823 0.9481; neighbours 5 O at 2.01–2.10 Å, 5 Mo at 2.55–2.77 Å
Mo ×4 at 0.5784 0.8765 0.0681; neighbours 5 O at 2.03–2.13 Å, 5 Mo at 2.61–2.77 Å
Mo ×4 at 0.4203 0.3792 0.8033; neighbours 5 O at 2.03–2.08 Å, 5 Mo at 2.62–2.77 Å
Mo ×4 at 0.3463 0.6191 0.5970; neighbours 6 O at 2.04–2.13 Å, 3 Mo at 2.55–2.71 Å
Mo ×4 at 0.3422 0.6210 0.7331; neighbours 5 O at 2.03–2.08 Å, 5 Mo at 2.63–2.72 Å
Mo ×4 at 0.1687 0.3842 0.8293; neighbours 5 O at 2.01–2.14 Å, 5 Mo at 2.68–2.79 Å
Mo ×4 at 0.0850 0.6242 0.0095; neighbours 4 O at 2.03–2.06 Å, 7 Mo at 2.66–2.81 Å
O ×4 at 0.2500 0.5027 0.6555; neighbours 3 Mo at 1.98–2.13 Å, 1 La at 2.85 Å
O ×4 at 0.7465 0.9909 0.3484; neighbours 3 Mo at 1.92–2.09 Å, 1 La at 3.22 Å
O ×4 at 0.1590 0.7588 0.9538; neighbours 3 Mo at 2.02–2.10 Å, 1 La at 2.63 Å
O ×4 at 0.6652 0.7400 0.0184; neighbours 3 Mo at 2.03–2.06 Å, 1 La at 2.72 Å
O ×4 at 0.0068 0.0006 0.1898; neighbours 2 Mo at 1.95–2.04 Å, 2 La at 2.45–2.87 Å
O ×4 at 0.5141 0.0083 0.2477; neighbours 3 Mo at 2.04 Å, 1 La at 2.66 Å
O ×4 at 0.9181 0.7645 0.8687; neighbours 3 Mo at 2.04–2.14 Å, 1 La at 2.56 Å
O ×4 at 0.5762 0.2396 0.5713; neighbours 3 Mo at 2.02–2.08 Å, 1 La at 2.71 Å
O ×4 at 0.7525 0.9993 0.0960; neighbours 2 Mo at 2.05 Å, 2 La at 2.40–2.58 Å
O ×4 at 0.6732 0.7401 0.6490; neighbours 3 Mo at 2.03–2.13 Å, 1 La at 2.58 Å
O ×4 at 0.5032 0.9908 0.6171; neighbours 3 Mo at 2.00–2.06 Å, 1 La at 2.67 Å
O ×4 at 0.8375 0.2522 0.6683; neighbours 3 Mo at 2.02–2.13 Å, 1 La at 2.68 Å
O ×4 at 0.8244 0.2602 0.7883; neighbours 3 Mo at 1.97–2.17 Å, 1 La at 2.83 Å
O ×4 at 0.2284 0.5007 0.5243; neighbours 3 Mo at 2.07–2.10 Å, 2 La at 2.74–3.13 Å
O ×4 at 0.8339 0.2423 0.9174; neighbours 3 Mo at 1.95–2.10 Å, 1 La at 2.89 Å
O ×4 at 0.9796 0.5010 0.8060; neighbours 4 Mo at 2.10–2.14 Å, 1 La at 2.89 Å
O ×4 at 0.4043 0.7703 0.8007; neighbours 3 Mo at 2.00–2.07 Å, 1 La at 2.48 Å
O ×4 at 0.4206 0.7672 0.5456; neighbours 3 Mo at 2.03–2.06 Å, 1 La at 2.58 Å
O ×4 at 0.5171 0.4935 0.6279; neighbours 3 Mo at 2.03–2.05 Å, 1 La at 2.46 Å
O ×4 at 0.5808 0.2609 0.3261; neighbours 3 Mo at 2.03 Å
O ×4 at 0.0898 0.2459 0.7603; neighbours 3 Mo at 2.01–2.14 Å, 1 La at 2.86 Å
O ×4 at 0.3358 0.2534 0.1038; neighbours 3 Mo at 2.01–2.06 Å
O ×4 at 0.2591 0.9976 0.5285; neighbours 3 Mo at 2.02–2.06 Å, 1 La at 2.69 Å
O ×4 at 0.2582 0.4964 0.9110; neighbours 4 Mo at 2.09–2.12 Å, 1 La at 2.75 Å
O ×4 at 0.9345 0.7815 0.9942; neighbours 3 Mo at 2.06–2.12 Å, 2 La at 2.73–2.93 Å
O ×4 at 0.9267 0.7468 0.1173; neighbours 3 Mo at 2.05–2.11 Å, 1 La at 2.53 Å
O ×4 at 0.6635 0.7395 0.7686; neighbours 3 Mo at 1.98–2.09 Å, 1 La at 2.83 Å
Volume 1019.9 Å³ per formula unit, formation energy -19125 kJ/mol

---

## Crystal structure (±0.7 kcal/mol per atom)

### La2MoO6
Space group I4_1/acd (No. 142), 72 atoms in the conventional cell, origin choice 2
Cell: a = 5.772 Å, c = 31.943 Å
La ×16 at 0.0000 0.2500 0.2114; neighbours 8 O at 2.37–2.70 Å
Mo ×8 at 0.0000 0.2500 0.3750; neighbours 4 O at 1.78 Å
O ×16 at 0.7500 0.4945 0.0000; neighbours 4 La at 2.37–2.40 Å
O ×32 at 0.1675 0.5808 0.1603; neighbours 1 Mo at 1.78 Å, 2 La at 2.69 Å
Volume 133.0 Å³ per formula unit, formation energy -651 kcal/mol
Same arrangement of atoms: Nd2MoO6